Relaxed crystal structures (computed, machine-learned potential, ±3 kJ/mol per atom)

Ti3Br
Space group P-1 (No. 2), 8 atoms in the conventional cell
Cell: a = 4.891 Å, b = 5.167 Å, c = 6.406 Å, α = 68.23 °, β = 82.14 °, γ = 72.81 °
Ti ×2 at 0.3579 0.7230 0.0866; neighbours 2 Br at 2.76–3.19 Å, 5 Ti at 2.84–2.88 Å
Ti ×2 at 0.1851 0.2325 0.6752; neighbours 4 Br at 2.64–2.84 Å, 1 Ti at 2.87 Å
Ti ×2 at 0.1005 0.2567 0.1529; neighbours 4 Ti at 2.56–2.88 Å, 2 Br at 2.65–2.72 Å
Br ×2 at 0.7065 0.2147 0.4979; neighbours 8 Ti at 2.64–3.19 Å
Volume 71.8 Å³ per formula unit, formation energy -3 kJ/mol

TiBr2
Space group P-3m1 (No. 164), 3 atoms in the conventional cell
Cell: a = 3.848 Å, c = 6.200 Å
Ti ×1 at 0.0000 0.0000 0.0000; neighbours 6 Br at 2.69 Å
Br ×2 at 0.3333 0.6667 0.2436; neighbours 3 Ti at 2.69 Å
Volume 79.5 Å³ per formula unit, formation energy -383 kJ/mol
Same arrangement of atoms: CrSe2, Ta2N, FeCl2, MgBr2

TiBr4
Space group Pa-3 (No. 205), 40 atoms in the conventional cell
Cell: a = 11.006 Å
Ti ×8 at 0.1288 0.1288 0.1288; neighbours 4 Br at 2.31 Å
Br ×8 at 0.7499 0.7499 0.7499; neighbours 1 Ti at 2.31 Å
Br ×24 at 0.0057 0.2500 0.0087; neighbours 1 Ti at 2.32 Å
Volume 166.6 Å³ per formula unit, formation energy -606 kJ/mol
Same arrangement of atoms: HfI4, HfBr4, SiI4, SnI4

TlBr3
Space group P-1 (No. 2), 8 atoms in the conventional cell
Cell: a = 5.567 Å, b = 6.864 Å, c = 7.861 Å, α = 109.10 °, β = 91.20 °, γ = 112.01 °
Tl ×2 at 0.3773 0.2670 0.2618; neighbours 4 Br at 2.48–2.72 Å
Br ×2 at 0.9446 0.9655 0.2443; neighbours 1 Tl at 2.48 Å
Br ×2 at 0.6639 0.3367 0.5774; neighbours 2 Tl at 2.70–2.72 Å
Br ×2 at 0.7039 0.3301 0.0528; neighbours 1 Tl at 2.49 Å
Volume 129.8 Å³ per formula unit, formation energy -202 kJ/mol